Relaxed crystal structure (computed, from a machine-learned potential, ±0.7 kcal/mol per atom)

### Na2Ga2P2SO12
Space group Cc (No. 9), 76 atoms in the conventional cell
Cell: a = 14.716 Å, b = 8.506 Å, c = 8.630 Å, β = 124.42 °
Na ×4 at 0.1830 0.0639 0.7557; neighbours 8 O at 2.32–2.91 Å
Na ×4 at 0.2638 0.2648 0.5023; neighbours 6 O at 2.29–2.58 Å
Ga ×4 at 0.1003 0.2449 0.0599; neighbours 6 O at 1.87–2.03 Å
Ga ×4 at 0.3955 0.2499 0.9399; neighbours 6 O at 1.90–2.08 Å
P ×4 at 0.4990 0.4574 0.7553; neighbours 4 O at 1.52–1.54 Å
P ×4 at 0.3523 0.8965 0.7414; neighbours 4 O at 1.51–1.54 Å
S ×4 at 0.1452 0.4022 0.7521; neighbours 4 O at 1.46–1.48 Å
O ×4 at 0.1559 0.3655 0.9268; neighbours 1 S at 1.46 Å, 1 Ga at 2.02 Å
O ×4 at 0.0797 0.0511 0.9353; neighbours 1 P at 1.54 Å, 1 Ga at 1.90 Å, 2 Na at 2.48–2.72 Å
O ×4 at 0.9599 0.3330 0.9068; neighbours 1 P at 1.51 Å, 1 Ga at 1.87 Å
O ×4 at 0.3380 0.1329 0.0537; neighbours 1 P at 1.53 Å, 1 Ga at 1.90 Å, 1 Na at 2.35 Å
O ×4 at 0.4326 0.4341 0.0880; neighbours 1 P at 1.52 Å, 1 Ga at 1.90 Å
O ×4 at 0.5439 0.1604 0.0874; neighbours 1 S at 1.46 Å, 1 Ga at 1.96 Å, 1 Na at 2.91 Å
O ×4 at 0.2569 0.1798 0.2406; neighbours 1 P at 1.54 Å, 1 Ga at 2.00 Å, 2 Na at 2.32–2.38 Å
O ×4 at 0.0774 0.1473 0.2364; neighbours 1 P at 1.54 Å, 1 Ga at 1.93 Å, 2 Na at 2.32–2.58 Å
O ×4 at 0.1523 0.4276 0.2419; neighbours 1 S at 1.46 Å, 1 Ga at 2.03 Å, 1 Na at 2.34 Å
O ×4 at 0.2346 0.3257 0.7498; neighbours 1 S at 1.48 Å, 1 Ga at 2.08 Å, 2 Na at 2.36–2.46 Å
O ×4 at 0.4198 0.3570 0.7721; neighbours 1 P at 1.52 Å, 1 Ga at 1.91 Å, 1 Na at 2.29 Å
O ×4 at 0.3426 0.0759 0.7547; neighbours 1 P at 1.54 Å, 1 Ga at 1.99 Å, 2 Na at 2.36–2.41 Å
Volume 222.8 Å³ per formula unit, formation energy -1001 kcal/mol